# Relaxed crystal structures (calculated, ±1.2 kcal/mol per atom)

### NdHB2F10
Space group P2_1/m (No. 11), 28 atoms in the conventional cell
Cell: a = 7.129 Å, b = 5.837 Å, c = 8.702 Å, β = 113.35 °
Nd ×2; neighbours 9 F at 2.23–2.50 Å
B ×2; neighbours 4 F at 1.38–1.40 Å
B ×2; neighbours 4 F at 1.35–1.41 Å
H ×2; neighbours 1 F at 0.95 Å
F ×2; neighbours 1 B at 1.38 Å
F ×2; neighbours 1 B at 1.39 Å, 1 Nd at 2.48 Å
F ×2; neighbours 1 B at 1.35 Å
F ×4; neighbours 1 B at 1.40 Å, 1 Nd at 2.45 Å
F ×2; neighbours 1 H at 0.95 Å, 1 Nd at 2.49 Å
F ×2; neighbours 1 B at 1.41 Å, 1 Nd at 2.50 Å
F ×4; neighbours 1 B at 1.41 Å, 1 Nd at 2.43 Å
F ×2; neighbours 2 Nd at 2.23 Å
Volume 166.2 Å³ per formula unit, formation energy -1060 kcal/mol

---

### MgU2O6
Space group Immm (No. 71), 18 atoms in the conventional cell
Cell: a = 3.776 Å, b = 5.194 Å, c = 10.858 Å
Mg ×2; neighbours 8 O at 2.25–2.31 Å
U ×4; neighbours 8 O at 2.18–2.29 Å
O ×4; neighbours 2 U at 2.18 Å, 2 Mg at 2.31 Å
O ×8; neighbours 3 U at 2.24–2.29 Å, 1 Mg at 2.25 Å
Volume 106.5 Å³ per formula unit, formation energy -707 kcal/mol